Crystal structures (calculated, from a machine-learned potential, ±0.05 eV per atom)

### LiSr2CuBrO2
Space group R3m (No. 160), 21 atoms in the conventional cell
Cell: a = 4.009 Å, c = 29.435 Å
Sr ×3 at 0.6667 0.3333 0.0853; neighbours 3 O at 2.37 Å, 3 Br at 3.35 Å
Sr ×3 at 0.0000 0.0000 0.2647; neighbours 3 O at 2.49 Å, 3 Br at 3.13 Å
Li ×3 at 0.6667 0.3333 0.1976
Cu ×3 at 0.3333 0.6667 0.1666; neighbours 2 O at 1.86–1.97 Å
Br ×3 at 0.0000 0.0000 0.0032; neighbours 6 Sr at 3.13–3.35 Å
O ×3 at 0.3333 0.6667 0.2336; neighbours 1 Cu at 1.97 Å, 3 Sr at 2.49 Å
O ×3 at 0.3333 0.6667 0.1033; neighbours 1 Cu at 1.86 Å, 3 Sr at 2.37 Å
Volume 136.6 Å³ per formula unit, formation energy -12.80 eV per formula unit

### SrBeGe
Space group P-6m2 (No. 187), 3 atoms in the conventional cell
Cell: a = 4.049 Å, c = 4.587 Å
Sr ×1 at 0.6667 0.3333 0.5000; neighbours 6 Ge at 3.27 Å, 6 Be at 3.27 Å, 8 Sr at 4.05–4.59 Å
Be ×1 at 0.0000 0.0000 0.0000; neighbours 3 Ge at 2.34 Å, 6 Sr at 3.27 Å
Ge ×1 at 0.3333 0.6667 0.0000; neighbours 3 Be at 2.34 Å, 6 Sr at 3.27 Å
Volume 65.1 Å³ per formula unit, formation energy -1.29 eV per formula unit
Same arrangement of atoms: SrAlSi, SrCuSi, SrCuGe, CaBeSi

### LiYP4O12
Space group C2/c (No. 15), 72 atoms in the conventional cell
Cell: a = 16.150 Å, b = 6.978 Å, c = 9.512 Å, β = 125.99 °
Li ×4 at 0.5000 0.7066 0.7500; neighbours 4 O at 1.95–1.97 Å
Y ×4 at 0.5000 0.2035 0.7500; neighbours 8 O at 2.27–2.49 Å
P ×8 at 0.3536 0.8495 0.4032; neighbours 4 O at 1.48–1.60 Å
P ×8 at 0.8625 0.0526 0.8400; neighbours 4 O at 1.48–1.59 Å
O ×8 at 0.4359 0.4976 0.2983; neighbours 1 P at 1.49 Å, 1 Li at 1.97 Å, 1 Y at 2.49 Å
O ×8 at 0.2552 0.4220 0.1567; neighbours 2 P at 1.58 Å
O ×8 at 0.5698 0.9156 0.9159; neighbours 1 P at 1.48 Å, 1 Li at 1.95 Å, 1 Y at 2.39 Å
O ×8 at 0.8430 0.8753 0.9207; neighbours 2 P at 1.58–1.60 Å
O ×8 at 0.6287 0.1164 0.7309; neighbours 1 P at 1.48 Å, 1 Y at 2.27 Å
O ×8 at 0.8865 0.2180 0.9560; neighbours 1 P at 1.48 Å, 1 Y at 2.34 Å
Volume 216.8 Å³ per formula unit, formation energy -50.48 eV per formula unit

### LiTi2O4
Space group Imm2 (No. 44), 28 atoms in the conventional cell
Cell: a = 5.882 Å, b = 5.966 Å, c = 8.235 Å
Li ×4 at 0.5000 0.7469 0.0034; neighbours 6 O at 2.05–2.11 Å
Ti ×2 at 0.5000 0.0000 0.3753; neighbours 4 O at 1.81–1.85 Å
Ti ×2 at 0.0000 0.0000 0.1159; neighbours 4 O at 1.81–1.84 Å
Ti ×4 at 0.7627 0.5000 0.2505; neighbours 6 O at 1.97–2.11 Å, 1 Ti at 2.79 Å
O ×4 at 0.0000 0.7529 0.2490; neighbours 3 Ti at 1.84–2.06 Å, 1 Li at 2.09 Å
O ×4 at 0.2480 0.5000 0.4890; neighbours 2 Ti at 1.81–1.97 Å, 2 Li at 2.10 Å
O ×4 at 0.5000 0.2594 0.2518; neighbours 3 Ti at 1.85–2.11 Å, 1 Li at 2.05 Å
O ×4 at 0.2568 0.0000 0.5106; neighbours 2 Ti at 1.81–1.98 Å, 2 Li at 2.11 Å
Volume 72.3 Å³ per formula unit, formation energy -21.11 eV per formula unit

### Mg6ZnCdO8
Space group P4/mmm (No. 123), 16 atoms in the conventional cell
Cell: a = 4.298 Å, c = 8.536 Å
Mg ×1 at 0.0000 0.0000 0.0000; neighbours 6 O at 2.14 Å
Mg ×1 at 0.0000 0.0000 0.5000; neighbours 6 O at 2.13–2.15 Å
Mg ×4 at 0.5000 0.0000 0.2440; neighbours 6 O at 2.08–2.19 Å
Zn ×1 at 0.5000 0.5000 0.0000; neighbours 6 O at 2.01–2.15 Å
Cd ×1 at 0.5000 0.5000 0.5000; neighbours 6 O at 2.15–2.25 Å
O ×2 at 0.5000 0.5000 0.2359; neighbours 1 Zn at 2.01 Å, 4 Mg at 2.15 Å, 1 Cd at 2.25 Å
O ×2 at 0.0000 0.0000 0.2501; neighbours 6 Mg at 2.13–2.15 Å
O ×2 at 0.5000 0.0000 0.0000; neighbours 4 Mg at 2.08–2.15 Å, 2 Zn at 2.15 Å
O ×2 at 0.5000 0.0000 0.5000; neighbours 2 Cd at 2.15 Å, 4 Mg at 2.15–2.19 Å
Volume 157.7 Å³ per formula unit, formation energy -42.53 eV per formula unit
Same arrangement of atoms: CaMg6MnO8, CaMg6CrO8, Mg6YCrO8, RbMg6CoO8

### Hg
Space group Cmcm (No. 63), 4 atoms in the conventional cell
Cell: a = 4.044 Å, b = 5.279 Å, c = 4.411 Å
Hg ×4 at 0.0000 0.7730 0.7500; neighbours 6 Hg at 3.00–3.26 Å
Volume 23.5 Å³ per formula unit, formation energy 0.01 eV per formula unit